## Crystal structure (calculated, from a machine-learned potential, ±0.03 eV per atom)

### HgTaS2
Space group R-3m (No. 166), 12 atoms in the conventional cell
Cell: a = 3.330 Å, c = 26.501 Å
Ta ×3 at 0.3333 0.6667 0.6667; neighbours 6 S at 2.46 Å
Hg ×3 at 0.0000 0.0000 0.5000
S ×6 at 0.6667 0.3333 0.6085; neighbours 3 Ta at 2.46 Å
Volume 84.8 Å³ per formula unit, formation energy -3.32 eV per formula unit